## Relaxed crystal structures (computed, machine-learned potential, ±0.05 eV per atom)

Li10GeP2Se12
Space group P1 (No. 1), 50 atoms in the conventional cell
Cell: a = 8.762 Å, b = 9.356 Å, c = 13.451 Å, α = 92.57 °, β = 90.39 °, γ = 90.31 °
Li ×1 at 0.9879 0.4911 0.0458; neighbours 5 Se at 2.58–2.77 Å
Li ×1 at 0.9602 0.4737 0.5744; neighbours 4 Se at 2.59–2.85 Å
Li ×1 at 0.5106 0.0460 0.4601; neighbours 5 Se at 2.60–2.78 Å
Li ×1 at 0.4986 0.0223 0.9458; neighbours 6 Se at 2.66–3.05 Å
Li ×1 at 0.2546 0.7183 0.8549; neighbours 4 Se at 2.48–2.62 Å
Li ×1 at 0.7610 0.2480 0.7297; neighbours 5 Se at 2.65–2.94 Å
Li ×1 at 0.2095 0.1706 0.2392; neighbours 4 Se at 2.48–2.58 Å
Li ×1 at 0.2400 0.2543 0.7522; neighbours 6 Se at 2.65–2.92 Å
Li ×1 at 0.7570 0.7780 0.6432; neighbours 4 Se at 2.48–2.64 Å
Li ×1 at 0.4603 0.4667 0.2516; neighbours 5 Se at 2.54–3.08 Å
Li ×1 at 0.2274 0.7743 0.6438; neighbours 4 Se at 2.45–2.64 Å
Li ×1 at 0.7165 0.7406 0.1158; neighbours 5 Se at 2.60–3.06 Å
Li ×1 at 0.2382 0.2359 0.9876; neighbours 4 Se at 2.54–2.66 Å
Li ×1 at 0.7295 0.7268 0.8566; neighbours 4 Se at 2.49–2.62 Å
Li ×1 at 0.7656 0.2719 0.3133; neighbours 4 Se at 2.47–2.57 Å
Li ×1 at 0.2747 0.7404 0.1225; neighbours 5 Se at 2.59–2.98 Å
Li ×1 at 0.7463 0.2423 0.9893; neighbours 4 Se at 2.53–2.66 Å
Li ×1 at 0.2457 0.2834 0.5183; neighbours 4 Se at 2.53–2.74 Å
Li ×1 at 0.7780 0.7820 0.3602; neighbours 5 Se at 2.54–3.16 Å
Li ×1 at 0.2414 0.7913 0.3670; neighbours 4 Se at 2.58–2.71 Å
Ge ×1 at 0.9876 0.5189 0.8152; neighbours 4 Se at 2.35–2.38 Å
Ge ×1 at 0.5075 0.0132 0.1788; neighbours 4 Se at 2.33–2.38 Å
P ×1 at 0.9941 0.0331 0.4970; neighbours 4 Se at 2.17–2.21 Å
P ×1 at 0.4907 0.4800 0.0085; neighbours 4 Se at 2.18–2.20 Å
P ×1 at 0.0151 0.5179 0.3162; neighbours 4 Se at 2.20–2.22 Å
P ×1 at 0.4889 0.9912 0.6901; neighbours 4 Se at 2.21 Å
Se ×1 at 0.9944 0.8152 0.5484; neighbours 1 P at 2.18 Å, 3 Li at 2.45–3.16 Å
Se ×1 at 0.0067 0.2053 0.6146; neighbours 1 P at 2.21 Å, 4 Li at 2.59–2.77 Å
Se ×1 at 0.2854 0.4572 0.1002; neighbours 1 P at 2.20 Å, 4 Li at 2.54–2.73 Å
Se ×1 at 0.6896 0.4573 0.1072; neighbours 1 P at 2.20 Å, 4 Li at 2.56–2.80 Å
Se ×1 at 0.4915 0.3059 0.8928; neighbours 1 P at 2.20 Å, 4 Li at 2.66–2.92 Å
Se ×1 at 0.4922 0.6969 0.9548; neighbours 1 P at 2.18 Å, 5 Li at 2.48–3.05 Å
Se ×1 at 0.2029 0.0605 0.4086; neighbours 1 P at 2.21 Å, 4 Li at 2.53–2.78 Å
Se ×1 at 0.7930 0.0491 0.4030; neighbours 1 P at 2.17 Å, 3 Li at 2.47–2.60 Å
Se ×1 at 0.9928 0.7090 0.9355; neighbours 1 Ge at 2.35 Å, 3 Li at 2.54–2.58 Å
Se ×1 at 0.9902 0.2929 0.8888; neighbours 1 Ge at 2.38 Å, 5 Li at 2.59–2.94 Å
Se ×1 at 0.2299 0.5143 0.4041; neighbours 1 P at 2.22 Å, 3 Li at 2.66–2.91 Å
Se ×1 at 0.8097 0.5108 0.4112; neighbours 1 P at 2.22 Å, 3 Li at 2.57–2.67 Å
Se ×1 at 0.4944 0.2058 0.6281; neighbours 1 P at 2.21 Å, 4 Li at 2.66–2.82 Å
Se ×1 at 0.4896 0.8195 0.5722; neighbours 1 P at 2.21 Å, 3 Li at 2.54–2.66 Å
Se ×1 at 0.2769 0.0096 0.0848; neighbours 1 Ge at 2.38 Å, 4 Li at 2.56–2.71 Å
Se ×1 at 0.7235 0.0104 0.0787; neighbours 1 Ge at 2.33 Å, 3 Li at 2.53–2.66 Å
Se ×1 at 0.9917 0.3326 0.2103; neighbours 1 P at 2.20 Å, 3 Li at 2.48–2.72 Å
Se ×1 at 0.0108 0.7209 0.2382; neighbours 1 P at 2.21 Å, 4 Li at 2.68–3.06 Å
Se ×1 at 0.7649 0.5304 0.7180; neighbours 1 Ge at 2.35 Å, 4 Li at 2.57–2.65 Å
Se ×1 at 0.2036 0.5272 0.7127; neighbours 1 Ge at 2.35 Å, 4 Li at 2.54–2.85 Å
Se ×1 at 0.5040 0.7944 0.2623; neighbours 1 Ge at 2.38 Å, 5 Li at 2.71–3.08 Å
Se ×1 at 0.4886 0.2032 0.2984; neighbours 1 Ge at 2.35 Å, 4 Li at 2.51–2.69 Å
Se ×1 at 0.6982 0.9788 0.7816; neighbours 1 P at 2.21 Å, 4 Li at 2.62–2.84 Å
Se ×1 at 0.2858 0.9735 0.7849; neighbours 1 P at 2.21 Å, 4 Li at 2.62–2.87 Å
Volume 550.7 Å³ per formula unit, formation energy -24.10 eV per formula unit

Li2PbGeS4
Space group I-42m (No. 121), 16 atoms in the conventional cell
Cell: a = 6.473 Å, c = 7.721 Å
Li ×4 at 0.5000 0.0000 0.7500; neighbours 4 S at 2.43 Å
Ge ×2 at 0.5000 0.5000 0.5000; neighbours 4 S at 2.21 Å
Pb ×2 at 0.0000 0.0000 0.5000; neighbours 8 S at 3.04–3.17 Å
S ×8 at 0.1981 0.1981 0.1632; neighbours 1 Ge at 2.21 Å, 2 Li at 2.43 Å, 2 Pb at 3.04–3.17 Å
Volume 161.7 Å³ per formula unit, formation energy -7.45 eV per formula unit

Li2PdGe
Space group Fm-3m (No. 225), 16 atoms in the conventional cell
Cell: a = 5.937 Å
Li ×8 at 0.2500 0.2500 0.7500; neighbours 4 Pd at 2.57 Å, 4 Ge at 2.57 Å, 6 Li at 2.97 Å
Ge ×4 at 0.5000 0.0000 0.0000; neighbours 8 Li at 2.57 Å, 6 Pd at 2.97 Å
Pd ×4 at 0.0000 0.5000 0.5000; neighbours 8 Li at 2.57 Å, 6 Ge at 2.97 Å
Volume 52.3 Å³ per formula unit, formation energy -1.44 eV per formula unit

Li2PdGe
Space group F-43m (No. 216), 16 atoms in the conventional cell
Cell: a = 5.984 Å
Li ×4 at 0.0000 0.5000 0.5000; neighbours 4 Li at 2.59 Å, 4 Pd at 2.59 Å, 6 Ge at 2.99 Å
Li ×4 at 0.7500 0.7500 0.7500; neighbours 4 Ge at 2.59 Å, 4 Li at 2.59 Å, 6 Pd at 2.99 Å
Ge ×4 at 0.5000 0.5000 0.5000; neighbours 10 Li at 2.59–2.99 Å, 4 Pd at 2.59 Å
Pd ×4 at 0.2500 0.2500 0.2500; neighbours 10 Li at 2.59–2.99 Å, 4 Ge at 2.59 Å
Volume 53.6 Å³ per formula unit, formation energy -2.12 eV per formula unit

LiPd2Ge
Space group Fm-3m (No. 225), 16 atoms in the conventional cell
Cell: a = 5.975 Å
Li ×4 at 0.0000 0.5000 0.0000; neighbours 8 Pd at 2.59 Å, 6 Ge at 2.99 Å
Ge ×4 at 0.0000 0.5000 0.5000; neighbours 8 Pd at 2.59 Å, 6 Li at 2.99 Å
Pd ×8 at 0.7500 0.7500 0.2500; neighbours 4 Ge at 2.59 Å, 4 Li at 2.59 Å, 6 Pd at 2.99 Å
Volume 53.3 Å³ per formula unit, formation energy -2.51 eV per formula unit

LiPm2Ge
Space group Fm-3m (No. 225), 16 atoms in the conventional cell
Cell: a = 7.191 Å
Li ×4 at 0.5000 0.5000 0.5000; neighbours 8 Pm at 3.11 Å
Pm ×8 at 0.2500 0.2500 0.7500; neighbours 4 Li at 3.11 Å, 4 Ge at 3.11 Å, 6 Pm at 3.60 Å
Ge ×4 at 0.0000 0.0000 0.0000; neighbours 8 Pm at 3.11 Å
Volume 92.9 Å³ per formula unit, formation energy -1.91 eV per formula unit


## Relaxed crystal structure

### LiPr4Ge4
Space group Pnma (No. 62), 36 atoms in the conventional cell
Cell: a = 7.390 Å, b = 15.108 Å, c = 7.965 Å
Li ×4; neighbours 3 Ge at 2.77–2.97 Å, 8 Pr at 3.45–3.57 Å
Pr ×8; neighbours 7 Ge at 3.08–3.59 Å, 2 Li at 3.45–3.50 Å, 9 Pr at 3.82–4.54 Å
Pr ×8; neighbours 6 Ge at 2.96–3.12 Å, 2 Li at 3.51–3.57 Å, 8 Pr at 3.67–4.23 Å
Ge ×8; neighbours 1 Ge at 2.63 Å, 7 Pr at 2.96–3.59 Å
Ge ×4; neighbours 1 Ge at 2.54 Å, 1 Li at 2.77 Å, 6 Pr at 3.01–3.12 Å
Ge ×4; neighbours 1 Ge at 2.54 Å, 2 Li at 2.79–2.97 Å, 6 Pr at 3.08–3.18 Å
Volume 222.3 Å³ per formula unit, formation energy -8.04 eV per formula unit